Crystal structures (computed, from a machine-learned potential, ±0.05 eV/atom)

### Li3VH2P2O9
Space group C2/m (No. 12), 68 atoms in the conventional cell
Cell: a = 14.271 Å, b = 7.094 Å, c = 6.638 Å, β = 93.93 °
Li ×4 at 0.1231 0.5000 0.1998; neighbours 5 O at 1.82–2.42 Å
Li ×4 at 0.2500 0.2500 0.0000; neighbours 4 O at 2.01–2.19 Å
Li ×4 at 0.0000 0.7723 0.5000; neighbours 4 O at 2.06–2.22 Å
V ×4 at 0.2500 0.7500 0.5000; neighbours 6 O at 1.97–2.00 Å
P ×4 at 0.1227 0.0000 0.1892; neighbours 4 O at 1.51–1.57 Å
P ×4 at 0.1048 0.5000 0.7341; neighbours 4 O at 1.50–1.57 Å
H ×4 at 0.0535 0.0000 0.8653; neighbours 1 O at 1.01 Å
H ×4 at 0.1918 0.0000 0.7263; neighbours 1 O at 0.97 Å
O ×4 at 0.0294 0.0000 0.2846; neighbours 1 P at 1.51 Å, 2 Li at 2.22 Å
O ×4 at 0.5000 0.0000 0.7439; neighbours 1 P at 1.50 Å, 1 Li at 1.82 Å
O ×4 at 0.1149 0.0000 0.9516; neighbours 1 H at 1.01 Å, 1 P at 1.57 Å
O ×8 at 0.1789 0.8211 0.2405; neighbours 1 P at 1.53 Å, 1 V at 2.00 Å, 2 Li at 2.01–2.42 Å
O ×4 at 0.1634 0.5000 0.9359; neighbours 1 P at 1.53 Å, 3 Li at 1.88–2.19 Å
O ×8 at 0.1305 0.6784 0.6104; neighbours 1 P at 1.57 Å, 1 V at 1.97 Å, 1 Li at 2.06 Å
O ×4 at 0.2590 0.5000 0.3669; neighbours 1 H at 0.97 Å, 2 V at 1.99 Å, 1 Li at 2.17 Å
Volume 167.6 Å³ per formula unit, formation energy −2.369 eV/atom

### LiVH2P2O8
Space group C2/c (No. 15), 168 atoms in the conventional cell
Cell: a = 13.829 Å, b = 7.980 Å, c = 18.155 Å, β = 104.60 °
Li ×4 at 0.5000 0.0947 0.2500; neighbours 4 O at 2.02–2.12 Å
Li ×8 at 0.4487 0.2551 0.0923; neighbours 3 O at 1.89–1.95 Å
V ×4 at 0.2500 0.2500 0.5000; neighbours 6 O at 1.97–2.03 Å
V ×8 at 0.3371 0.2483 0.7646; neighbours 6 O at 1.97–2.05 Å
P ×8 at 0.3379 0.4142 0.3602; neighbours 4 O at 1.50–1.61 Å
P ×8 at 0.2846 0.4687 0.1402; neighbours 4 O at 1.50–1.61 Å
P ×8 at 0.4479 0.1267 0.6400; neighbours 4 O at 1.48–1.63 Å
H ×8 at 0.0826 0.5217 0.1412; neighbours 1 O at 1.00 Å
H ×8 at 0.2916 0.1967 0.1412; neighbours 1 O at 1.00 Å
H ×8 at 0.4771 0.5385 0.3579; neighbours 1 O at 0.99 Å
O ×8 at 0.1028 0.4192 0.2971; neighbours 1 P at 1.53 Å, 1 Li at 2.02 Å, 1 V at 2.05 Å
O ×8 at 0.4897 0.0462 0.3627; neighbours 1 H at 1.00 Å, 1 P at 1.63 Å, 2 Li at 1.95–2.12 Å
O ×8 at 0.2995 0.2821 0.2994; neighbours 1 P at 1.52 Å, 1 V at 1.97 Å
O ×8 at 0.3365 0.2902 0.1343; neighbours 1 H at 1.00 Å, 1 P at 1.61 Å, 1 Li at 1.91 Å
O ×8 at 0.3274 0.3626 0.4372; neighbours 1 P at 1.50 Å, 1 V at 1.97 Å
O ×8 at 0.2962 0.4119 0.8365; neighbours 1 P at 1.52 Å, 1 V at 2.03 Å
O ×8 at 0.1894 0.4303 0.1654; neighbours 1 P at 1.53 Å, 1 V at 2.00 Å
O ×8 at 0.4562 0.4237 0.3684; neighbours 1 H at 0.99 Å, 1 P at 1.61 Å, 1 Li at 1.89 Å
O ×8 at 0.2620 0.4564 0.5621; neighbours 1 P at 1.50 Å, 1 V at 1.98 Å
O ×8 at 0.3605 0.5688 0.1986; neighbours 1 P at 1.52 Å, 1 V at 1.97 Å
O ×8 at 0.3797 0.1526 0.5635; neighbours 1 P at 1.48 Å, 1 V at 2.03 Å
O ×8 at 0.4729 0.7375 0.3368; neighbours 1 P at 1.52 Å, 1 V at 2.00 Å
Volume 161.6 Å³ per formula unit, formation energy −2.256 eV/atom

### Li3V2H2P4O16
Space group P2_1 (No. 4), 54 atoms in the conventional cell
Cell: a = 7.415 Å, b = 7.906 Å, c = 9.598 Å, β = 104.28 °
Li ×2 at 0.6020 0.3814 0.3305; neighbours 5 O at 1.92–2.17 Å
Li ×2 at 0.0968 0.1297 0.0763; neighbours 5 O at 1.96–2.22 Å
Li ×2 at 0.1003 0.1268 0.5738; neighbours 5 O at 1.90–2.18 Å
V ×2 at 0.2508 0.5042 0.1281; neighbours 6 O at 1.92–2.06 Å
V ×2 at 0.2581 0.4997 0.6249; neighbours 6 O at 1.80–2.03 Å
P ×2 at 0.9859 0.3443 0.3126; neighbours 4 O at 1.51–1.57 Å
P ×2 at 0.0061 0.8435 0.1891; neighbours 4 O at 1.51–1.55 Å
P ×2 at 0.4982 0.1565 0.0670; neighbours 4 O at 1.50–1.56 Å
P ×2 at 0.4838 0.1611 0.5573; neighbours 4 O at 1.51–1.55 Å
H ×2 at 0.7199 0.5121 0.0954; neighbours 1 O at 1.00 Å
H ×2 at 0.7692 0.4846 0.6483; neighbours 1 O at 1.01 Å
O ×2 at 0.4075 0.5601 0.3133; neighbours 1 P at 1.53 Å, 1 V at 1.92 Å, 1 Li at 2.00 Å
O ×2 at 0.9422 0.1717 0.3693; neighbours 1 P at 1.53 Å, 1 V at 2.03 Å, 1 Li at 2.05 Å
O ×2 at 0.8919 0.8239 0.3017; neighbours 1 P at 1.54 Å, 1 Li at 1.96 Å, 1 V at 2.01 Å
O ×2 at 0.8089 0.4428 0.2541; neighbours 1 P at 1.51 Å, 2 Li at 1.92–2.18 Å
O ×2 at 0.6094 0.0485 0.1961; neighbours 1 P at 1.56 Å, 1 V at 1.80 Å
O ×2 at 0.4480 0.3210 0.1275; neighbours 1 P at 1.51 Å, 1 Li at 2.06 Å, 1 V at 2.06 Å
O ×2 at 0.1903 0.9408 0.2501; neighbours 1 H at 1.01 Å, 1 P at 1.55 Å, 1 Li at 2.22 Å
O ×2 at 0.1063 0.3240 0.2046; neighbours 1 P at 1.53 Å, 1 Li at 1.96 Å, 1 V at 2.03 Å
O ×2 at 0.3877 0.6720 0.0415; neighbours 1 P at 1.50 Å, 1 V at 1.97 Å
O ×2 at 0.3105 0.0633 0.0033; neighbours 1 H at 1.00 Å, 1 P at 1.56 Å, 1 Li at 1.96 Å
O ×2 at 0.0495 0.6738 0.1328; neighbours 1 P at 1.51 Å, 1 V at 2.01 Å, 1 Li at 2.06 Å
O ×2 at 0.9034 0.9542 0.0646; neighbours 1 P at 1.52 Å, 1 V at 1.96 Å, 1 Li at 1.98 Å
O ×2 at 0.4370 0.3402 0.5976; neighbours 1 P at 1.53 Å, 1 V at 1.89 Å
O ×2 at 0.3918 0.6786 0.5501; neighbours 1 P at 1.55 Å, 1 V at 1.96 Å, 1 Li at 1.96 Å
O ×2 at 0.3053 0.0639 0.4985; neighbours 1 P at 1.51 Å, 2 Li at 1.90–2.17 Å
O ×2 at 0.8991 0.9503 0.5578; neighbours 1 P at 1.57 Å, 1 V at 1.89 Å, 1 Li at 2.02 Å
Volume 272.6 Å³ per formula unit, formation energy −2.427 eV/atom

### Li2V2H12P2O15
Space group C2/c (No. 15), 132 atoms in the conventional cell
Cell: a = 21.968 Å, b = 5.020 Å, c = 10.313 Å, β = 100.86 °
Li ×8 at 0.2605 0.6624 0.1365; neighbours 5 O at 1.99–2.20 Å
V ×8 at 0.3740 0.6398 0.0273; neighbours 6 O at 1.84–2.10 Å
P ×8 at 0.3423 0.1684 0.2248; neighbours 4 O at 1.51–1.57 Å
H ×8 at 0.4779 0.9226 0.1438; neighbours 1 O at 0.98 Å
H ×8 at 0.4625 0.2793 0.2321; neighbours 1 O at 0.98 Å
H ×8 at 0.4038 0.5696 0.3217; neighbours 1 O at 0.99 Å
H ×8 at 0.3947 0.8227 0.4053; neighbours 1 O at 1.00 Å
H ×8 at 0.2239 0.0992 0.0830; neighbours 1 O at 0.97 Å
H ×8 at 0.0035 0.1947 0.0682; neighbours 1 O at 0.97 Å
O ×8 at 0.4654 0.7620 0.0909; neighbours 2 H at 0.97 Å, 1 V at 2.08 Å
O ×8 at 0.4121 0.6373 0.4132; neighbours 2 H at 0.99–1.00 Å, 1 V at 2.10 Å
O ×8 at 0.3875 0.3773 0.1810; neighbours 1 P at 1.57 Å, 1 V at 2.04 Å
O ×8 at 0.3692 0.1126 0.3738; neighbours 1 P at 1.56 Å, 1 V at 2.00 Å
O ×8 at 0.3445 0.9067 0.1513; neighbours 1 P at 1.52 Å, 1 V at 2.04 Å, 1 Li at 2.20 Å
O ×8 at 0.2778 0.2817 0.2102; neighbours 1 P at 1.51 Å, 2 Li at 2.02–2.07 Å
O ×8 at 0.2918 0.4543 0.4769; neighbours 1 H at 0.97 Å, 1 V at 1.84 Å, 2 Li at 1.99–2.08 Å
O ×4 at 0.0000 0.6693 0.2500; neighbours 2 H at 0.98 Å
Volume 279.2 Å³ per formula unit, formation energy −1.795 eV/atom